# Relaxed crystal structures (computed, ±5 kJ/mol per atom)

### Hf7Cu10
Space group Cmce (No. 64), 68 atoms in the conventional cell
Cell: a = 12.540 Å, b = 9.209 Å, c = 9.237 Å
Hf ×8 at 0.8095 0.5000 0.5000
Hf ×4 at 0.0000 0.0000 0.5000
Hf ×8 at 0.2500 0.2641 0.7500
Hf ×8 at 0.0000 0.3101 0.6936
Cu ×16 at 0.6450 0.5180 0.7057
Cu ×16 at 0.8544 0.7950 0.5073
Cu ×8 at 0.0000 0.1056 0.8986
Volume 266.7 Å³ per formula unit, formation energy -244 kJ/mol

### Hf3Cu8
Space group Pnma (No. 62), 44 atoms in the conventional cell
Cell: a = 7.829 Å, b = 8.025 Å, c = 9.913 Å
Hf ×4 at 0.0409 0.2500 0.0469
Hf ×8 at 0.5630 0.9456 0.8598
Cu ×4 at 0.1767 0.2500 0.5171
Cu ×4 at 0.1299 0.2500 0.7655
Cu ×4 at 0.3843 0.2500 0.9032
Cu ×8 at 0.3788 0.0760 0.6597
Cu ×8 at 0.1990 0.9991 0.9055
Cu ×4 at 0.2853 0.7500 0.7731
Volume 155.7 Å³ per formula unit, formation energy -145 kJ/mol

### HfCu3
Space group I4/mmm (No. 139), 8 atoms in the conventional cell
Cell: a = 4.110 Å, c = 6.650 Å
Hf ×2 at 0.5000 0.5000 0.5000
Cu ×4 at 0.5000 0.0000 0.7500
Cu ×2 at 0.5000 0.5000 0.0000
Volume 56.2 Å³ per formula unit, formation energy -25 kJ/mol

### Hf14Cu51
Space group P-6 (No. 174), 65 atoms in the conventional cell
Cell: a = 11.140 Å, c = 8.222 Å
Hf ×2 at 0.0000 0.0000 0.8104
Hf ×3 at 0.3850 0.2681 0.5000
Hf ×3 at 0.6049 0.7190 0.5000
Hf ×3 at 0.1394 0.6721 0.0000
Hf ×3 at 0.8592 0.3322 0.0000
Cu ×3 at 0.2365 0.1786 0.0000
Cu ×3 at 0.7592 0.8195 0.0000
Cu ×6 at 0.2720 0.0746 0.7455
Cu ×6 at 0.7408 0.9278 0.7279
Cu ×1 at 0.3333 0.6667 0.5000
Cu ×1 at 0.6667 0.3333 0.5000
Cu ×6 at 0.4345 0.3297 0.8297
Cu ×6 at 0.5596 0.6658 0.8302
Cu ×2 at 0.3333 0.6667 0.7966
Cu ×2 at 0.6667 0.3333 0.7958
Cu ×6 at 0.1161 0.6250 0.6535
Cu ×6 at 0.8845 0.3833 0.6527
Cu ×3 at 0.1315 0.0131 0.5000
Volume 883.7 Å³ per formula unit, formation energy -839 kJ/mol

### HfCuHg2
Space group F-43m (No. 216), 16 atoms in the conventional cell
Cell: a = 6.594 Å
Hf ×4 at 0.7500 0.7500 0.2500
Cu ×4 at 0.5000 0.0000 0.0000
Hg ×4 at 0.0000 0.0000 0.0000
Hg ×4 at 0.2500 0.2500 0.7500
Volume 71.7 Å³ per formula unit, formation energy -17 kJ/mol

### HfCu2In
Space group Fm-3m (No. 225), 16 atoms in the conventional cell
Cell: a = 6.321 Å
Hf ×4 at 0.0000 0.0000 0.0000
In ×4 at 0.0000 0.0000 0.5000
Cu ×8 at 0.2500 0.2500 0.2500
Volume 63.1 Å³ per formula unit, formation energy -105 kJ/mol